Crystal structure (computed, machine-learned potential, ±0.03 eV per atom)

Na6Mg4Ta8Si9S9O72
Space group P1 (No. 1), 108 atoms in the conventional cell
Cell: a = 8.658 Å, b = 8.675 Å, c = 22.397 Å, α = 89.94 °, β = 89.78 °, γ = 60.07 °
Na: neighbours 5 to 6 O at 2.22–2.93 Å
Mg: neighbours 6 O at 1.90–2.40 Å
Ta: neighbours 6 O at 1.81–2.31 Å
Si: neighbours 4 O at 1.54–1.71 Å
S: neighbours 4 O at 1.42–1.55 Å
O: neighbours 0 to 1 Si at 1.54–1.71 Å, 0 to 1 Ta at 1.81–2.31 Å, 0 to 1 S at 1.42–1.55 Å, 0 to 1 Na at 2.22–2.93 Å, 0 to 1 Mg at 1.90–2.40 Å
Volume 1457.9 Å³ per formula unit, formation energy -271.25 eV per formula unit